## Solid-state reactions, energies at 0 K (calculated, machine-learned potential)

2 GdBr3 + Lu2O3 → Gd2O3 + 2 LuBr3   1.69 ± 0.2 eV
2 CaI2 + ZrF4 → 2 CaF2 + ZrI4   0.31 ± 0.08 eV
3 CdI2 + Ga2O3 → 3 CdO + 2 GaI3   5.13 ± 0.2 eV
3 BaO + Lu2S3 → 3 BaS + Lu2O3   -5.71 ± 0.3 eV

---

3 CdO + Nd2S3 ⟶ 3 CdS + Nd2O3   -79 ± 6 kcal/mol
2 SrSe + ZrO2 ⟶ 2 SrO + ZrSe2   94 ± 5 kcal/mol
3 CaI2 + Al2Se3 ⟶ 3 CaSe + 2 AlI3   42 ± 10 kcal/mol
2 CdCl2 + HfTe2 ⟶ 2 CdTe + HfCl4   -32 ± 6 kcal/mol
Na2Te + 2 AgI ⟶ 2 NaI + Ag2Te   -40 ± 5 kcal/mol
Al2Se3 + Sc2Te3 ⟶ Al2Te3 + Sc2Se3   -6 ± 7 kcal/mol
3 BeI2 + 2 ScN ⟶ Be3N2 + 2 ScI3   -36 ± 10 kcal/mol
Ga2S3 + 2 LuCl3 ⟶ 2 GaCl3 + Lu2S3   37 ± 7 kcal/mol
2 Ag3N + Lu2Se3 ⟶ 3 Ag2Se + 2 LuN   -122 ± 10 kcal/mol
3 CdO + 2 NdN ⟶ Cd3N2 + Nd2O3   -47 ± 8 kcal/mol